# Crystal structures (computed, ±1.2 kcal/mol per atom)

### Er3Al2
Space group P4_2/mnm (No. 136), 20 atoms in the conventional cell
Cell: a = 8.110 Å, c = 7.448 Å
Er ×4 at 0.0000 0.5000 0.7500; neighbours 4 Al at 3.26 Å, 10 Er at 3.46–3.72 Å
Er ×4 at 0.3475 0.3475 0.0000; neighbours 6 Al at 3.01–3.16 Å, 11 Er at 3.50–4.61 Å
Er ×4 at 0.2022 0.7978 0.0000; neighbours 6 Al at 3.04–3.07 Å, 11 Er at 3.46–4.64 Å
Al ×8 at 0.1192 0.1192 0.8017; neighbours 2 Al at 2.73–2.95 Å, 8 Er at 3.01–3.26 Å
Volume 122.5 Å³ per formula unit, formation energy -46 kcal/mol
Same arrangement of atoms: Tb3Al2, Ho3Al2, Ce3Ga2, Zr3Al2

### Ti15VO24
Space group P1 (No. 1), 40 atoms in the conventional cell
Cell: a = 5.416 Å, b = 9.033 Å, c = 9.033 Å, α = 68.93 °, β = 86.24 °, γ = 86.23 °
Ti ×1 at 0.6877 0.9225 0.9216; neighbours 6 O at 2.01–2.05 Å, 1 Ti at 2.55 Å
Ti ×1 at 0.3121 0.8287 0.8286; neighbours 6 O at 2.02–2.05 Å, 1 Ti at 2.55 Å
Ti ×1 at 0.1885 0.9222 0.4210; neighbours 6 O at 1.98–2.06 Å, 1 Ti at 2.56 Å
Ti ×1 at 0.3116 0.5780 0.5781; neighbours 6 O at 1.99–2.05 Å, 1 Ti at 2.55 Å
Ti ×1 at 0.6866 0.6716 0.6715; neighbours 6 O at 2.02–2.05 Å, 1 Ti at 2.55 Å
Ti ×1 at 0.8130 0.8288 0.3270; neighbours 6 O at 2.02–2.05 Å, 1 Ti at 2.56 Å
Ti ×1 at 0.1895 0.6679 0.1737; neighbours 6 O at 2.00–2.07 Å, 1 Ti at 2.55 Å
Ti ×1 at 0.1867 0.4220 0.9230; neighbours 6 O at 1.97–2.06 Å, 1 Ti at 2.56 Å
Ti ×1 at 0.8127 0.3271 0.8290; neighbours 6 O at 2.02–2.06 Å, 1 Ti at 2.56 Å
Ti ×1 at 0.1892 0.1740 0.6681; neighbours 6 O at 2.00–2.06 Å, 1 Ti at 2.56 Å
Ti ×1 at 0.6894 0.4214 0.4223; neighbours 6 O at 1.98–2.06 Å, 1 V at 2.56 Å
Ti ×1 at 0.8124 0.5781 0.0783; neighbours 6 O at 1.99–2.05 Å, 1 Ti at 2.55 Å
Ti ×1 at 0.8130 0.0777 0.5779; neighbours 6 O at 2.00–2.05 Å, 1 Ti at 2.56 Å
Ti ×1 at 0.3116 0.0784 0.0779; neighbours 6 O at 2.01–2.05 Å, 1 Ti at 2.56 Å
Ti ×1 at 0.6834 0.1737 0.1740; neighbours 6 O at 2.00–2.07 Å, 1 Ti at 2.56 Å
V ×1 at 0.3136 0.3280 0.3283; neighbours 6 O at 2.06 Å, 1 Ti at 2.56 Å
O ×1 at 0.1579 0.9675 0.6247; neighbours 4 Ti at 2.02–2.06 Å
O ×1 at 0.0000 0.7822 0.9689; neighbours 4 Ti at 2.02–2.07 Å
O ×1 at 0.9992 0.7177 0.5317; neighbours 4 Ti at 2.02–2.06 Å
O ×1 at 0.1582 0.8739 0.2173; neighbours 4 Ti at 2.02–2.06 Å
O ×1 at 0.6568 0.8746 0.7182; neighbours 4 Ti at 2.02–2.05 Å
O ×1 at 0.6571 0.9695 0.1242; neighbours 4 Ti at 2.02–2.07 Å
O ×1 at 0.3420 0.6254 0.7820; neighbours 4 Ti at 2.02–2.05 Å
O ×1 at 0.5003 0.7819 0.4679; neighbours 4 Ti at 2.02–2.05 Å
O ×1 at 0.1565 0.3751 0.7183; neighbours 4 Ti at 2.02–2.06 Å
O ×1 at 0.5003 0.7189 0.0318; neighbours 4 Ti at 2.02–2.05 Å
O ×1 at 0.3439 0.5328 0.3770; neighbours 3 Ti at 1.99–2.06 Å, 1 V at 2.07 Å
O ×1 at 0.8420 0.5323 0.8746; neighbours 4 Ti at 2.02–2.06 Å
O ×1 at 0.1564 0.4704 0.1200; neighbours 3 Ti at 1.97–2.04 Å, 1 V at 2.06 Å
O ×1 at 0.6559 0.4676 0.6259; neighbours 4 Ti at 2.02–2.05 Å
O ×1 at 0.9937 0.2821 0.4700; neighbours 3 Ti at 1.98–2.03 Å, 1 V at 2.06 Å
O ×1 at 0.4991 0.2825 0.9680; neighbours 4 Ti at 2.01–2.06 Å
O ×1 at 0.8427 0.6252 0.2821; neighbours 4 Ti at 2.02–2.05 Å
O ×1 at 0.6598 0.3771 0.2169; neighbours 3 Ti at 1.99–2.05 Å, 1 V at 2.07 Å
O ×1 at 0.5036 0.2168 0.5335; neighbours 3 Ti at 2.00–2.05 Å, 1 V at 2.07 Å
O ×1 at 0.9989 0.2175 0.0329; neighbours 4 Ti at 2.01–2.06 Å
O ×1 at 0.3430 0.0332 0.8740; neighbours 4 Ti at 2.02–2.05 Å
O ×1 at 0.3429 0.1199 0.2827; neighbours 3 Ti at 1.98–2.03 Å, 1 V at 2.06 Å
O ×1 at 0.8455 0.1243 0.7819; neighbours 4 Ti at 2.01–2.06 Å
O ×1 at 0.8432 0.0315 0.3752; neighbours 4 Ti at 2.01–2.05 Å
Volume 411.0 Å³ per formula unit, formation energy -2871 kcal/mol

### Tm11Cd45
Space group F-43m (No. 216), 448 atoms in the conventional cell
Cell: a = 21.295 Å
Tm ×4 at 0.7500 0.2500 0.2500
Tm ×48 at 0.2357 0.0753 0.9247
Tm ×4 at 0.0000 0.0000 0.0000
Tm ×16 at 0.8433 0.8433 0.1567
Tm ×16 at 0.0897 0.0897 0.4103
Cd ×16 at 0.1664 0.1664 0.8336
Cd ×16 at 0.8375 0.8375 0.6625
Cd ×24 at 0.7500 0.7500 0.9067
Cd ×48 at 0.8596 0.9540 0.0460
Cd ×16 at 0.0860 0.0860 0.9140
Cd ×48 at 0.9871 0.8140 0.1860
Cd ×4 at 0.2500 0.2500 0.2500
Cd ×48 at 0.1094 0.2046 0.2954
Cd ×48 at 0.2372 0.0769 0.4231
Cd ×4 at 0.0000 0.0000 0.5000
Cd ×16 at 0.9205 0.9205 0.5795
Cd ×24 at 0.0000 0.0000 0.6598
Cd ×48 at 0.4847 0.8344 0.1656
Volume 1207.1 Å³ per formula unit, formation energy -316 kcal/mol
Same arrangement of atoms: Pr11Cd45

### Fe2Ni
Space group Fd-3m (No. 227), 24 atoms in the conventional cell, origin choice 2
Cell: a = 6.554 Å
Fe ×16 at 0.7500 0.7500 0.5000; neighbours 6 Fe at 2.32 Å, 6 Ni at 2.72 Å
Ni ×8 at 0.6250 0.6250 0.1250; neighbours 12 Fe at 2.72 Å, 4 Ni at 2.84 Å
Volume 35.2 Å³ per formula unit, formation energy 13 kcal/mol
Same arrangement of atoms: HoAl2, PrRu2, TmCo2, ScIr2